# Lowest-energy products of mixtures of solids, 0 K (calculated, machine-learned potential)

Hg2Cl2 + 2 Cs ⟶ 2 Hg + 2 CsCl
Formation energies (eV): Hg2Cl2 −2.73; Cs 0.00; Hg 0.00; CsCl −4.60.
ΔE = 2×(0.00) + 2×(−4.60) − 1×(−2.73) − 2×(0.00) = −6.47 ± 0.12 eV

BeS + Pb: no products of lower energy found